# Crystal structures of Li4Mn3OF11 (calculated, ±3 kcal/mol)

A) P1, 204.3 Å³ per formula unit, energy above the lowest 0.2 kcal/mol
   Li: 4 to 5 F at 1.79–2.27 Å, 0 to 1 O at 2.36 Å
   Mn: 1 O at 1.85–2.26 Å, 5 F at 1.79–2.24 Å
   O: 3 Mn at 1.85–2.26 Å, 1 Li at 2.36 Å
   F: 1 to 3 Mn at 1.79–2.24 Å, 0 to 3 Li at 1.79–2.27 Å
B) P1, 202.9 Å³ per formula unit, energy above the lowest 2.9 kcal/mol
   Li: 4 to 6 F at 1.81–2.36 Å, 0 to 1 O at 2.07 Å
   Mn: 5 F at 1.79–2.49 Å, 1 O at 1.84–2.11 Å
   O: 3 Mn at 1.84–2.11 Å, 1 Li at 2.07 Å
   F: 1 to 3 Li at 1.81–2.36 Å, 1 to 3 Mn at 1.79–2.49 Å
C) P1, 194.2 Å³ per formula unit, energy above the lowest 0.0 kcal/mol
   Li: 6 F at 1.84–2.29 Å
   Mn: 1 O at 1.86–1.92 Å, 5 to 6 F at 1.84–2.42 Å
   O: 3 Mn at 1.86–1.92 Å
   F: 1 to 3 Li at 1.84–2.29 Å, 1 to 2 Mn at 1.84–2.42 Å
D) P1, 198.0 Å³ per formula unit, energy above the lowest 12.8 kcal/mol
   Li: 4 to 6 F at 1.81–2.29 Å, 0 to 1 O at 2.21 Å
   Mn: 5 F at 1.80–2.40 Å, 1 O at 1.82–2.05 Å
   O: 3 Mn at 1.82–2.05 Å, 1 Li at 2.21 Å
   F: 1 to 3 Mn at 1.80–2.40 Å, 1 to 3 Li at 1.81–2.29 Å

* * *

# Crystal structures of Li4Mn3OF8 (±7 meV/atom)

1) P1, 177.2 Å³ per formula unit, relative energy 28 meV/atom; a = 5.063 Å, b = 10.270 Å, c = 10.312 Å, α = 97.3 °, β = 90.2 °, γ = 91.5 °
   Li: 3 to 5 F at 1.78–2.08 Å, 0 to 1 O at 1.81–1.83 Å
   Mn: 0 to 2 O at 2.01–2.06 Å, 4 to 6 F at 2.02–2.48 Å
   O: 1 Li at 1.81–1.83 Å, 3 Mn at 2.01–2.06 Å
   F: 1 to 3 Li at 1.78–2.08 Å, 1 to 3 Mn at 2.02–2.48 Å
2) Cm, 157.0 Å³ per formula unit, relative energy 0 meV/atom; a = 9.621 Å, b = 2.926 Å, c = 11.403 Å, β = 102.1 °
   Li: 5 to 6 F at 1.92–2.13 Å, 0 to 1 O at 2.06 Å
   Mn: 4 to 7 F at 2.11–2.38 Å, 0 to 2 O at 2.05–2.12 Å, 0 to 1 Mn at 2.79 Å
   O: 4 Mn at 2.05–2.12 Å, 1 Li at 2.06 Å
   F: 1 to 4 Li at 1.92–2.13 Å, 1 to 3 Mn at 2.11–2.38 Å
3) Pmn2_1, 170.6 Å³ per formula unit, relative energy 29 meV/atom; a = 23.946 Å, b = 5.572 Å, c = 5.116 Å
   Li: 4 F at 1.80–2.28 Å, 0 to 1 O at 1.93–2.01 Å
   Mn: 0 to 2 O at 2.06–2.17 Å, 4 to 6 F at 2.05–2.46 Å
   O: 2 Li at 1.93–2.01 Å, 3 Mn at 2.06–2.17 Å
   F: 2 Li at 1.80–2.28 Å, 1 to 3 Mn at 2.05–2.46 Å

* * *

# Crystal structures of Li4Mn3V3Sb2O16 (±18 kJ/mol)

1) P1, 292.6 Å³ per formula unit, relative energy 8.6 kJ/mol
   Li: 4 O at 1.82–2.05 Å
   Mn: 6 O at 1.89–2.27 Å
   V: 6 O at 1.82–2.12 Å, 0 to 1 V at 2.81 Å
   Sb: 6 O at 1.96–2.07 Å
   O: 0 to 1 Sb at 1.96–2.07 Å, 1 Li at 1.82–2.05 Å, 0 to 2 V at 1.82–2.12 Å, 0 to 2 Mn at 1.89–2.27 Å

2) P1, 289.7 Å³ per formula unit, relative energy 0.0 kJ/mol
   Li: 4 O at 1.80–2.04 Å
   Mn: 6 O at 1.90–2.23 Å
   V: 6 O at 1.82–2.09 Å, 0 to 1 V at 2.77 Å
   Sb: 6 O at 1.95–2.08 Å
   O: 0 to 1 Sb at 1.95–2.08 Å, 1 Li at 1.80–2.04 Å, 0 to 2 V at 1.82–2.09 Å, 0 to 2 Mn at 1.90–2.23 Å